Crystal structures (computed, from a machine-learned potential, ±1.2 kcal/mol per atom)

### Pd13Ag3Pb6
Space group P3_121 (No. 152), 66 atoms in the conventional cell
Cell: a = 8.849 Å, c = 16.739 Å
Ag ×3 at 0.4911 0.0000 0.8333; neighbours 8 Pd at 2.67–2.76 Å, 2 Ag at 3.28 Å, 4 Pb at 3.30–3.45 Å
Ag ×6 at 0.1935 0.3129 0.0702; neighbours 8 Pd at 2.76–3.21 Å, 2 Ag at 2.98–3.28 Å, 2 Pb at 3.33–3.39 Å
Pd ×6 at 0.1602 0.3435 0.2407; neighbours 3 Pb at 2.64–2.78 Å, 3 Ag at 2.67–2.90 Å, 5 Pd at 2.86–3.07 Å
Pd ×3 at 0.4727 0.0000 0.3333; neighbours 4 Pb at 2.71–2.80 Å, 6 Pd at 2.79–3.08 Å, 2 Ag at 2.85 Å
Pd ×6 at 0.3383 0.1849 0.4313; neighbours 5 Pb at 2.73–3.10 Å, 1 Ag at 2.74 Å, 7 Pd at 2.82–3.42 Å
Pd ×3 at 0.0198 0.0000 0.3333; neighbours 4 Pb at 2.68–2.80 Å, 6 Pd at 2.80–3.07 Å, 2 Ag at 2.84 Å
Pd ×6 at 0.5006 0.0069 0.1673; neighbours 6 Pd at 2.79–2.92 Å, 5 Pb at 2.83–2.90 Å, 1 Ag at 2.86 Å
Pd ×6 at 0.3177 0.6648 0.0909; neighbours 4 Pb at 2.69–2.85 Å, 2 Ag at 2.75 Å, 6 Pd at 2.87–3.42 Å
Pd ×6 at 0.0030 0.5115 0.3311; neighbours 5 Pb at 2.74–3.15 Å, 2 Ag at 2.76–3.21 Å, 6 Pd at 2.82–3.00 Å
Pd ×3 at 0.0079 0.0000 0.8333; neighbours 6 Pd at 2.80–2.90 Å, 2 Ag at 2.86 Å, 4 Pb at 2.87–2.89 Å
Pb ×6 at 0.6188 0.3127 0.0747; neighbours 9 Pd at 2.71–3.14 Å, 2 Ag at 3.30–3.39 Å, 1 Pb at 3.62 Å
Pb ×6 at 0.1092 0.3041 0.4050; neighbours 9 Pd at 2.68–3.15 Å, 2 Ag at 3.33–3.45 Å, 1 Pb at 3.63 Å
Pb ×6 at 0.3320 0.1707 0.2463; neighbours 10 Pd at 2.64–3.10 Å, 2 Pb at 3.62 Å
Volume 378.3 Å³ per formula unit, formation energy -146 kcal/mol

---

### Pd2AgPb
Space group Fm-3m (No. 225), 16 atoms in the conventional cell
Cell: a = 6.450 Å
Ag ×4 at 0.5000 0.5000 0.5000; neighbours 8 Pd at 2.79 Å, 6 Pb at 3.22 Å
Pd ×8 at 0.7500 0.2500 0.2500; neighbours 4 Pb at 2.79 Å, 4 Ag at 2.79 Å, 6 Pd at 3.22 Å
Pb ×4 at 0.5000 0.5000 0.0000; neighbours 8 Pd at 2.79 Å, 6 Ag at 3.22 Å
Volume 67.1 Å³ per formula unit, formation energy -24 kcal/mol

---

### AgPb2SbS4
Space group Cm (No. 8), 16 atoms in the conventional cell
Cell: a = 8.384 Å, b = 8.034 Å, c = 7.109 Å, β = 124.31 °
Ag ×2 at 0.9082 0.0000 0.9321; neighbours 3 S at 2.59 Å
Sb ×2 at 0.4738 0.0000 0.9873; neighbours 3 S at 2.47–2.58 Å
Pb ×4 at 0.4972 0.2503 0.4998; neighbours 6 S at 2.77–3.06 Å
S ×4 at 0.2923 0.7711 0.0164; neighbours 1 Sb at 2.47 Å, 1 Ag at 2.59 Å, 2 Pb at 2.85–3.06 Å
S ×2 at 0.7689 0.0000 0.4993; neighbours 1 Ag at 2.60 Å, 4 Pb at 2.77–3.04 Å
S ×2 at 0.2699 0.0000 0.5487; neighbours 1 Sb at 2.58 Å, 4 Pb at 2.91 Å
Volume 197.8 Å³ per formula unit, formation energy -64 kcal/mol

---

### Ag5Pb12Sb23S48
Space group P1 (No. 1), 88 atoms in the conventional cell
Cell: a = 8.787 Å, b = 12.882 Å, c = 19.024 Å, α = 90.67 °, β = 90.37 °, γ = 90.45 °
Ag: neighbours 4 to 6 S at 2.43–3.05 Å
Sb: neighbours 2 to 6 S at 2.40–2.92 Å
Pb: neighbours 6 to 8 S at 2.72–3.57 Å
S: neighbours 1 to 2 Sb at 2.40–2.92 Å, 1 to 3 Pb at 2.72–3.57 Å, 0 to 2 Ag at 2.43–3.05 Å
Volume 2153.3 Å³ per formula unit, formation energy -676 kcal/mol

---

### AgPbSbS3
Space group P1 (No. 1), 6 atoms in the conventional cell
Cell: a = 4.194 Å, b = 5.775 Å, c = 6.701 Å, α = 65.67 °, β = 74.83 °, γ = 89.41 °
Ag ×1 at 0.9422 0.9439 0.0302; neighbours 5 S at 2.62–3.19 Å
Sb ×1 at 0.2814 0.3150 0.3358; neighbours 3 S at 2.47–2.50 Å
Pb ×1 at 0.6442 0.6648 0.6662; neighbours 6 S at 2.80–3.13 Å
S ×1 at 0.0368 0.5023 0.0085; neighbours 1 Sb at 2.50 Å, 2 Ag at 2.63–3.19 Å, 2 Pb at 2.80–3.00 Å
S ×1 at 0.7610 0.1706 0.6549; neighbours 1 Sb at 2.48 Å, 1 Ag at 2.62 Å, 2 Pb at 2.92 Å
S ×1 at 0.3343 0.9034 0.3044; neighbours 1 Sb at 2.47 Å, 2 Ag at 2.67–2.71 Å, 2 Pb at 2.89–3.13 Å
Volume 141.9 Å³ per formula unit, formation energy -44 kcal/mol

---

### AgPbSb3S6
Space group Pc (No. 7), 22 atoms in the conventional cell
Cell: a = 11.813 Å, b = 4.329 Å, c = 13.146 Å, β = 122.83 °
Ag ×2 at 0.7941 0.1634 0.9740; neighbours 5 S at 2.56–3.01 Å
Sb ×2 at 0.6262 0.6931 0.6716; neighbours 3 S at 2.42–2.57 Å
Sb ×2 at 0.2434 0.6828 0.7573; neighbours 3 S at 2.42–2.51 Å
Sb ×2 at 0.3355 0.2756 0.5808; neighbours 3 S at 2.41–2.48 Å
Pb ×2 at 0.9675 0.8621 0.3146; neighbours 7 S at 2.75–3.56 Å
S ×2 at 0.1483 0.9360 0.0911; neighbours 2 Sb at 2.46 Å, 1 Pb at 3.18 Å
S ×2 at 0.8224 0.3574 0.3755; neighbours 1 Sb at 2.42 Å, 2 Ag at 2.56–2.71 Å, 2 Pb at 3.11–3.14 Å
S ×2 at 0.0120 0.3651 0.2003; neighbours 1 Sb at 2.42 Å, 1 Ag at 2.82 Å, 2 Pb at 2.83–2.85 Å
S ×2 at 0.3156 0.9266 0.4226; neighbours 2 Sb at 2.48–2.51 Å, 1 Pb at 3.56 Å
S ×2 at 0.7175 0.0913 0.6036; neighbours 1 Sb at 2.45 Å, 1 Ag at 2.57 Å, 1 Pb at 2.75 Å
S ×2 at 0.5174 0.0236 0.7587; neighbours 2 Sb at 2.41–2.57 Å, 1 Ag at 3.01 Å
Volume 282.5 Å³ per formula unit, formation energy -70 kcal/mol

---

Crystal structure (±3 kJ/mol per atom)

AgPbSbS3
Space group P2_1/c (No. 14), 24 atoms in the conventional cell
Cell: a = 5.934 Å, b = 12.762 Å, c = 7.451 Å, β = 92.37 °
Ag ×4 at 0.2827 0.7392 0.6252; neighbours 4 S at 2.52–2.88 Å
Sb ×4 at 0.7730 0.9132 0.8690; neighbours 3 S at 2.44–2.48 Å
Pb ×4 at 0.7542 0.5846 0.8524; neighbours 6 S at 2.78–3.17 Å
S ×4 at 0.2342 0.5583 0.8524; neighbours 1 Sb at 2.48 Å, 3 Pb at 2.86–3.10 Å, 1 Ag at 2.88 Å
S ×4 at 0.3695 0.6221 0.3652; neighbours 1 Sb at 2.44 Å, 2 Ag at 2.52–2.55 Å, 1 Pb at 3.17 Å
S ×4 at 0.1527 0.2808 0.8599; neighbours 1 Sb at 2.45 Å, 1 Ag at 2.64 Å, 2 Pb at 2.78–3.02 Å
Volume 140.9 Å³ per formula unit, formation energy -195 kJ/mol